Crystal structures of Sr2MgCuO2F2 (computed, ±1.2 kcal/mol)

A) P4mm, 133.1 Å³ per formula unit, energy above the lowest 30.6 kcal/mol
   Sr: 4 O at 2.55 Å, 4 F at 2.55 Å
   Sr: 4 O at 2.53 Å
   Mg: 4 F at 2.14 Å
   Cu: 4 O at 1.96 Å
   O: 2 Cu at 1.96 Å, 4 Sr at 2.53–2.55 Å
   F: 2 Mg at 2.14 Å, 2 Sr at 2.55 Å

B) Pm, 130.8 Å³ per formula unit, energy above the lowest 0.0 kcal/mol
   Sr: 4 F at 2.39–2.49 Å, 2 O at 2.48 Å
   Sr: 4 F at 2.42–2.53 Å, 1 O at 2.58 Å
   Mg: 4 O at 2.03–2.15 Å
   Cu: 2 O at 1.97 Å
   O: 2 Mg at 2.15 Å, 2 Sr at 2.48 Å
   O: 2 Cu at 1.97 Å, 2 Mg at 2.03 Å, 1 Sr at 2.58 Å
   F: 4 Sr at 2.42–2.49 Å
   F: 4 Sr at 2.39–2.53 Å

* * *

Crystal structures of Sr2MgCuWO6 (±7 kJ/mol)

A) P1, 146.8 Å³ per formula unit, energy above the lowest 16.1 kJ/mol; a = 5.509 Å, b = 5.652 Å, c = 5.925 Å, α = 62.3 °, β = 80.6 °, γ = 64.2 °
   Sr: 8 O at 2.43–3.34 Å
   Mg: 4 O at 1.93–2.09 Å
   Cu: 2 O at 1.85 Å
   W: 6 O at 1.88–2.10 Å
   O: 0 to 1 Cu at 1.85 Å, 1 W at 1.88–2.10 Å, 2 to 3 Sr at 2.43–3.34 Å, 0 to 1 Mg at 1.93–2.09 Å
B) P-1, 167.9 Å³ per formula unit, energy above the lowest 0.0 kJ/mol; a = 5.676 Å, b = 5.830 Å, c = 6.266 Å, α = 110.7 °, β = 109.1 °, γ = 103.8 °
   Sr: 6 O at 2.46–2.58 Å
   Mg: 4 O at 1.97–2.08 Å
   Cu: 2 O at 1.79 Å
   W: 6 O at 1.92–2.02 Å
   O: 0 to 1 Mg at 1.97–2.08 Å, 1 W at 1.92–2.02 Å, 2 Sr at 2.46–2.58 Å, 0 to 1 Cu at 1.79 Å

* * *

Crystal structures of Sr2MgFeO4 (±7 meV/atom)

a) I-4m2, 116.2 Å³ per formula unit, relative energy 256 meV/atom
   Sr: 6 O at 2.33–2.71 Å
   Mg: 4 O at 2.05 Å
   Fe: 4 O at 1.98 Å
   O: 2 Mg at 2.05 Å, 4 Sr at 2.71 Å
   O: 2 Fe at 1.98 Å, 2 Sr at 2.33 Å
b) Pmm2, 107.3 Å³ per formula unit, relative energy 0 meV/atom
   Sr: 7 O at 2.44–2.72 Å
   Sr: 7 O at 2.46–2.66 Å
   Mg: 5 O at 2.03 Å
   Fe: 5 O at 1.97–2.13 Å
   O: 1 Mg at 2.03 Å, 5 Sr at 2.44–2.66 Å
   O: 1 Fe at 1.97 Å, 5 Sr at 2.46–2.66 Å
   O: 2 Mg at 2.04 Å, 2 Fe at 2.13 Å, 2 Sr at 2.63 Å
   O: 2 Mg at 2.04 Å, 2 Fe at 2.05 Å, 2 Sr at 2.72 Å